Crystal structures (calculated, ±3 kJ/mol per atom)

### Ti5O7
Space group Cmc2_1 (No. 36), 48 atoms in the conventional cell
Cell: a = 2.893 Å, b = 9.753 Å, c = 18.601 Å
Ti ×4 at 0.5000 0.2751 0.4315; neighbours 6 O at 2.02–2.17 Å, 4 Ti at 2.68–2.89 Å
Ti ×4 at 0.0000 0.4736 0.4934; neighbours 6 O at 2.08–2.21 Å, 4 Ti at 2.68–2.89 Å
Ti ×4 at 0.0000 0.2140 0.5781; neighbours 6 O at 1.88–2.13 Å, 3 Ti at 2.89 Å
Ti ×4 at 0.5000 0.4770 0.8382; neighbours 6 O at 1.79–2.71 Å, 2 Ti at 2.89 Å
Ti ×4 at 0.0000 0.0423 0.1570; neighbours 6 O at 1.80–2.39 Å, 3 Ti at 2.89 Å
O ×4 at 0.0000 0.1497 0.0415; neighbours 6 Ti at 2.08–2.39 Å
O ×4 at 0.5000 0.3713 0.9726; neighbours 6 Ti at 2.13–2.71 Å
O ×4 at 0.5000 0.1806 0.1629; neighbours 3 Ti at 1.88–1.98 Å
O ×4 at 0.0000 0.3456 0.8432; neighbours 3 Ti at 1.94–2.02 Å
O ×4 at 0.0000 0.4307 0.1012; neighbours 5 Ti at 2.07–2.21 Å
O ×4 at 0.5000 0.0961 0.8842; neighbours 5 Ti at 2.04–2.14 Å
O ×4 at 0.5000 0.4697 0.2460; neighbours 2 Ti at 1.79 Å
Volume 131.2 Å³ per formula unit, formation energy -3352 kJ/mol

### Ti8O13
Space group R-3 (No. 148), 63 atoms in the conventional cell
Cell: a = 7.719 Å, c = 13.940 Å
Ti ×18 at 0.9759 0.2063 0.0828; neighbours 6 O at 1.95–2.08 Å, 2 Ti at 2.86 Å
Ti ×6 at 0.3333 0.6667 0.9430; neighbours 6 O at 1.85–2.11 Å
O ×3 at 0.0000 0.0000 0.0000; neighbours 6 Ti at 2.05 Å
O ×18 at 0.1711 0.4237 0.0024; neighbours 3 Ti at 1.85–2.03 Å
O ×18 at 0.8781 0.3612 0.1604; neighbours 4 Ti at 2.02–2.11 Å
Volume 239.8 Å³ per formula unit, formation energy -6366 kJ/mol

### Ti3O
Space group P1 (No. 1), 100 atoms in the conventional cell
Cell: a = 10.396 Å, b = 11.609 Å, c = 11.947 Å, α = 95.98 °, β = 95.11 °, γ = 91.15 °
Ti: neighbours 0 to 4 O at 1.92–2.74 Å, 8 to 15 Ti at 2.43–3.98 Å
O: neighbours 4 to 6 Ti at 1.92–2.74 Å
Volume 57.1 Å³ per formula unit, formation energy -463 kJ/mol